## Li2TN2, T = Ti, V, Cr, Mn and Co, space group P-3m1 (No. 164) (computed, ±5 kJ/mol per atom)

| compound | a (Å) | c (Å) | volume per formula unit (Å³) | T–N distance (Å) | energy of formation (kJ/mol) |
| --- | --- | --- | --- | --- | --- |
| Li2TiN2 | 3.059 | 5.355 | 43.4 | 2.10 | -538 |
| Li2VN2 | 2.968 | 5.409 | 41.3 | 2.06 | -360 |
| Li2CrN2 | 2.988 | 5.327 | 41.2 | 2.05 | -234 |
| Li2MnN2 | 3.000 | 5.282 | 41.2 | 2.04 | -236 |
| Li2CoN2 | 2.989 | 5.128 | 39.7 | 2.00 | -43 |

* * *

## Reaction energies between solids at 0 K

2 Li3N + 3 Na2Se -> 3 Li2Se + 2 Na3N   80 ± 13 kcal/mol
4 ScI3 + 3 HfS2 -> 2 Sc2S3 + 3 HfI4   −18 ± 13 kcal/mol
3 Ag2O + Al2S3 -> 3 Ag2S + Al2O3   −247 ± 7 kcal/mol

* * *

4 Li3N + 3 HfO2 → 6 Li2O + Hf3N4   -181 ± 20 kcal/mol
YF3 + NdBr3 → YBr3 + NdF3   10 ± 1.3 kcal/mol